# Crystal structures (computed, ±0.07 eV per atom)

### GdUC4
Space group P4/mmm (No. 123), 6 atoms in the conventional cell
Cell: a = 3.615 Å, c = 6.175 Å
Gd ×1 at 0.5000 0.5000 0.0000; neighbours 10 C at 2.42–2.64 Å, 4 Gd at 3.62 Å, 8 U at 4.01 Å
U ×1 at 0.0000 0.0000 0.5000; neighbours 10 C at 2.44–2.64 Å, 4 U at 3.62 Å, 8 Gd at 4.01 Å
C ×2 at 0.5000 0.5000 0.6080; neighbours 1 C at 1.33 Å, 1 Gd at 2.42 Å, 4 U at 2.64 Å
C ×2 at 0.0000 0.0000 0.1053; neighbours 1 C at 1.30 Å, 1 U at 2.44 Å, 4 Gd at 2.64 Å
Volume 80.7 Å³ per formula unit, formation energy -1.47 eV per formula unit

---

### GeC
Space group F-43m (No. 216), 8 atoms in the conventional cell
Cell: a = 4.555 Å
Ge ×4 at 0.2500 0.7500 0.7500; neighbours 4 C at 1.97 Å
C ×4 at 0.0000 0.0000 0.0000; neighbours 4 Ge at 1.97 Å
Volume 23.6 Å³ per formula unit, formation energy 0.53 eV per formula unit

---

### InGe2C8PH24
Space group P-1 (No. 2), 72 atoms in the conventional cell
Cell: a = 9.171 Å, b = 9.556 Å, c = 9.579 Å, α = 78.02 °, β = 64.88 °, γ = 80.65 °
In ×2 at 0.0385 0.0750 0.6515; neighbours 2 C at 2.17 Å, 2 P at 2.62 Å
Ge ×2 at 0.2544 0.2464 0.1893; neighbours 3 C at 1.94 Å, 1 P at 2.31 Å
Ge ×2 at 0.8102 0.3456 0.3733; neighbours 3 C at 1.95 Å, 1 P at 2.31 Å
P ×2 at 0.0139 0.1734 0.3855; neighbours 2 Ge at 2.31 Å, 2 In at 2.62 Å
H ×2 at 0.4223 0.0598 0.3018; neighbours 1 C at 1.09 Å
H ×2 at 0.3962 0.9964 0.1529; neighbours 1 C at 1.09 Å
H ×2 at 0.5368 0.1247 0.1032; neighbours 1 C at 1.09 Å
H ×2 at 0.1551 0.3864 0.9847; neighbours 1 C at 1.09 Å
H ×2 at 0.3526 0.3042 0.8947; neighbours 1 C at 1.09 Å
H ×2 at 0.1840 0.2004 0.9735; neighbours 1 C at 1.09 Å
H ×2 at 0.3364 0.3894 0.3364; neighbours 1 C at 1.09 Å
H ×2 at 0.4292 0.4471 0.1325; neighbours 1 C at 1.09 Å
H ×2 at 0.2247 0.5051 0.2396; neighbours 1 C at 1.09 Å
H ×2 at 0.9781 0.5569 0.2237; neighbours 1 C at 1.09 Å
H ×2 at 0.7785 0.6179 0.3386; neighbours 1 C at 1.09 Å
H ×2 at 0.9166 0.5510 0.4269; neighbours 1 C at 1.09 Å
H ×2 at 0.8666 0.3376 0.0915; neighbours 1 C at 1.09 Å
H ×2 at 0.7197 0.2183 0.2185; neighbours 1 C at 1.09 Å
H ×2 at 0.6644 0.4056 0.1925; neighbours 1 C at 1.09 Å
H ×2 at 0.5919 0.2032 0.5982; neighbours 1 C at 1.09 Å
H ×2 at 0.6428 0.3414 0.6638; neighbours 1 C at 1.09 Å
H ×2 at 0.5175 0.3831 0.5594; neighbours 1 C at 1.09 Å
H ×2 at 0.7326 0.1866 0.8294; neighbours 1 C at 1.09 Å
H ×2 at 0.8141 0.0688 0.9524; neighbours 1 C at 1.09 Å
H ×2 at 0.8766 0.2444 0.8780; neighbours 1 C at 1.09 Å
H ×2 at 0.3602 0.9800 0.5748; neighbours 1 C at 1.09 Å
H ×2 at 0.3409 0.1696 0.5380; neighbours 1 C at 1.09 Å
H ×2 at 0.2917 0.0790 0.7312; neighbours 1 C at 1.09 Å
C ×2 at 0.4192 0.0897 0.1869; neighbours 3 H at 1.09 Å, 1 Ge at 1.94 Å
C ×2 at 0.2339 0.2888 0.9900; neighbours 3 H at 1.09 Å, 1 Ge at 1.95 Å
C ×2 at 0.3164 0.4151 0.2292; neighbours 3 H at 1.09 Å, 1 Ge at 1.95 Å
C ×2 at 0.8781 0.5377 0.3376; neighbours 3 H at 1.09 Å, 1 Ge at 1.95 Å
C ×2 at 0.7599 0.3243 0.2010; neighbours 3 H at 1.09 Å, 1 Ge at 1.95 Å
C ×2 at 0.6212 0.3145 0.5696; neighbours 3 H at 1.09 Å, 1 Ge at 1.95 Å
C ×2 at 0.8415 0.1532 0.8509; neighbours 3 H at 1.09 Å, 1 In at 2.17 Å
C ×2 at 0.2872 0.0755 0.6200; neighbours 3 H at 1.09 Å, 1 In at 2.17 Å
Volume 370.5 Å³ per formula unit, formation energy -5.02 eV per formula unit

* * *

# Crystal structures (±5 kJ/mol per atom)

### MnH24Ge4C8N2S10
Space group I-4 (No. 82), 98 atoms in the conventional cell
Cell: a = 9.383 Å, c = 14.303 Å
Mn ×2; neighbours 4 S at 2.45 Å
Ge ×8; neighbours 4 S at 2.15–2.24 Å
H ×8; neighbours 1 C at 1.09 Å
H ×8; neighbours 1 C at 1.09 Å
H ×8; neighbours 1 C at 1.08 Å
H ×8; neighbours 1 C at 1.09 Å
H ×8; neighbours 1 C at 1.09 Å
H ×8; neighbours 1 C at 1.09 Å
C ×8; neighbours 3 H at 1.08 Å, 1 N at 1.48 Å
C ×8; neighbours 3 H at 1.09 Å, 1 N at 1.48 Å
S ×8; neighbours 1 Ge at 2.15 Å, 1 Mn at 2.45 Å
S ×8; neighbours 2 Ge at 2.22–2.24 Å
S ×4; neighbours 2 Ge at 2.24 Å
N ×2; neighbours 4 C at 1.48 Å
N ×2; neighbours 4 C at 1.48 Å
Volume 629.6 Å³ per formula unit, formation energy -1388 kJ/mol

---

### C2H12Ge8N2O17
Space group P2_1 (No. 4), 82 atoms in the conventional cell
Cell: a = 7.379 Å, b = 18.734 Å, c = 7.526 Å, β = 118.88 °
Ge ×2; neighbours 5 O at 1.77–2.03 Å
Ge ×2; neighbours 5 O at 1.78–1.99 Å
Ge ×2; neighbours 4 O at 1.73–1.75 Å
Ge ×2; neighbours 4 O at 1.75 Å
Ge ×2; neighbours 4 O at 1.77–1.97 Å, 1 N at 2.03 Å
Ge ×2; neighbours 4 O at 1.73–1.77 Å
Ge ×2; neighbours 4 O at 1.73–1.75 Å
Ge ×2; neighbours 4 O at 1.73–1.76 Å
H ×2; neighbours 1 C at 1.09 Å
H ×2; neighbours 1 N at 1.03 Å
H ×2; neighbours 1 C at 1.09 Å
H ×2; neighbours 1 C at 1.09 Å
H ×2; neighbours 1 N at 1.03 Å
H ×2; neighbours 1 N at 1.03 Å
H ×2; neighbours 1 C at 1.09 Å
H ×2; neighbours 1 N at 1.02 Å
H ×2; neighbours 1 C at 1.09 Å
H ×2; neighbours 1 C at 1.09 Å
H ×2; neighbours 1 O at 0.99 Å
H ×2; neighbours 1 N at 1.02 Å
C ×2; neighbours 3 H at 1.09 Å, 1 N at 1.48 Å
C ×2; neighbours 3 H at 1.09 Å, 1 N at 1.48 Å
N ×2; neighbours 3 H at 1.03 Å, 1 C at 1.48 Å
N ×2; neighbours 2 H at 1.02 Å, 1 C at 1.48 Å, 1 Ge at 2.03 Å
O ×2; neighbours 2 Ge at 1.76–1.80 Å
O ×2; neighbours 2 Ge at 1.73–1.75 Å
O ×2; neighbours 2 Ge at 1.78 Å
O ×2; neighbours 2 Ge at 1.74–1.75 Å
O ×2; neighbours 2 Ge at 1.75 Å
O ×2; neighbours 1 H at 0.99 Å, 2 Ge at 1.99–2.03 Å
O ×2; neighbours 2 Ge at 1.73–1.77 Å
O ×2; neighbours 2 Ge at 1.73–1.77 Å
O ×2; neighbours 2 Ge at 1.77–1.81 Å
O ×2; neighbours 2 Ge at 1.80 Å
O ×2; neighbours 2 Ge at 1.74 Å
O ×2; neighbours 2 Ge at 1.74–1.78 Å
O ×2; neighbours 2 Ge at 1.73 Å
O ×2; neighbours 2 Ge at 1.73–1.77 Å
O ×2; neighbours 2 Ge at 1.76 Å
O ×2; neighbours 2 Ge at 1.75–1.79 Å
O ×2; neighbours 2 Ge at 1.76–1.97 Å
Volume 455.5 Å³ per formula unit, formation energy -4984 kJ/mol

---

### CH3GeNO
Space group Pnma (No. 62), 28 atoms in the conventional cell
Cell: a = 7.890 Å, b = 6.480 Å, c = 6.869 Å
Ge ×4; neighbours 3 H at 1.51 Å, 1 N at 1.87 Å
H ×4; neighbours 1 Ge at 1.51 Å
H ×8; neighbours 1 Ge at 1.51 Å
C ×4; neighbours 1 O at 1.18 Å, 1 N at 1.20 Å
N ×4; neighbours 1 C at 1.20 Å, 1 Ge at 1.87 Å
O ×4; neighbours 1 C at 1.18 Å
Volume 87.8 Å³ per formula unit, formation energy -130 kJ/mol

---

### C4H16GeN2S6Sb2
Space group P4_12_12 (No. 92), 124 atoms in the conventional cell
Cell: a = 10.829 Å, c = 13.865 Å
Ge ×4; neighbours 4 S at 2.21 Å
Sb ×8; neighbours 4 S at 2.45–2.75 Å
H ×8; neighbours 1 N at 1.04 Å
H ×8; neighbours 1 N at 1.04 Å
H ×8; neighbours 1 C at 1.09 Å
H ×8; neighbours 1 C at 1.09 Å
H ×8; neighbours 1 C at 1.09 Å
H ×8; neighbours 1 C at 1.09 Å
H ×8; neighbours 1 C at 1.09 Å
H ×8; neighbours 1 C at 1.09 Å
C ×8; neighbours 3 H at 1.09 Å, 1 N at 1.48 Å
C ×8; neighbours 3 H at 1.09 Å, 1 N at 1.48 Å
S ×8; neighbours 2 Sb at 2.45 Å
S ×8; neighbours 1 Ge at 2.21 Å, 1 Sb at 2.75 Å
S ×8; neighbours 1 Ge at 2.21 Å, 1 Sb at 2.70 Å
N ×8; neighbours 2 H at 1.04 Å, 2 C at 1.48 Å
Volume 406.4 Å³ per formula unit, formation energy -777 kJ/mol